# Relaxed crystal structures (calculated, from a machine-learned potential, ±0.7 kcal/mol per atom)

Na2ZnFeP2O8
Space group P2_1/c (No. 14), 28 atoms in the conventional cell
Cell: a = 5.004 Å, b = 8.895 Å, c = 8.409 Å, β = 126.28 °
Na ×4; neighbours 10 O at 2.28–2.97 Å
Zn ×2; neighbours 6 O at 1.97–2.35 Å
Fe ×2; neighbours 6 O at 1.98–2.34 Å
P ×4; neighbours 4 O at 1.53–1.55 Å
O ×4; neighbours 1 P at 1.55 Å, 1 Zn at 2.15 Å, 1 Fe at 2.18 Å, 2 Na at 2.41–2.59 Å
O ×4; neighbours 1 P at 1.53 Å, 1 Fe at 1.98 Å, 3 Na at 2.29–2.96 Å
O ×4; neighbours 1 P at 1.53 Å, 1 Zn at 1.97 Å, 3 Na at 2.28–2.97 Å
O ×4; neighbours 1 P at 1.54 Å, 1 Fe at 2.34 Å, 1 Zn at 2.35 Å, 2 Na at 2.35–2.62 Å
Volume 150.8 Å³ per formula unit, formation energy -764 kcal/mol

---

NaZnFeP2O8
Space group P-1 (No. 2), 78 atoms in the conventional cell
Cell: a = 9.152 Å, b = 9.155 Å, c = 11.667 Å, α = 68.71 °, β = 68.92 °, γ = 85.58 °
Na ×2; neighbours 8 O at 2.28–2.99 Å
Na ×2; neighbours 8 O at 2.36–2.95 Å
Na ×1; neighbours 8 O at 2.32–2.87 Å
Na ×1; neighbours 8 O at 2.32–2.83 Å
Zn ×2; neighbours 6 O at 1.97–2.30 Å
Zn ×2; neighbours 6 O at 2.05–2.23 Å
Zn ×2; neighbours 6 O at 2.08–2.21 Å
Fe ×2; neighbours 6 O at 1.92–2.11 Å
Fe ×2; neighbours 6 O at 1.92–2.15 Å
Fe ×2; neighbours 6 O at 1.92–2.21 Å
P ×2; neighbours 4 O at 1.52–1.56 Å
P ×2; neighbours 4 O at 1.53–1.56 Å
P ×2; neighbours 4 O at 1.52–1.54 Å
P ×2; neighbours 4 O at 1.52–1.55 Å
P ×2; neighbours 4 O at 1.51–1.55 Å
P ×2; neighbours 4 O at 1.52–1.55 Å
O ×2; neighbours 1 P at 1.56 Å, 1 Fe at 2.01 Å, 1 Zn at 2.23 Å, 1 Na at 2.75 Å
O ×2; neighbours 1 P at 1.52 Å, 1 Zn at 2.04 Å, 2 Na at 2.41–2.53 Å
O ×2; neighbours 1 P at 1.56 Å, 2 Fe at 2.07–2.11 Å
O ×2; neighbours 1 P at 1.56 Å, 1 Fe at 2.05 Å, 1 Zn at 2.13 Å, 1 Na at 2.88 Å
O ×2; neighbours 1 P at 1.54 Å, 2 Zn at 2.06–2.09 Å, 1 Na at 2.76 Å
O ×2; neighbours 1 P at 1.53 Å, 1 Fe at 1.97 Å, 2 Na at 2.31–2.87 Å
O ×2; neighbours 1 P at 1.52 Å, 1 Zn at 2.05 Å, 2 Na at 2.38–2.48 Å
O ×2; neighbours 1 P at 1.52 Å, 1 Zn at 2.07 Å, 2 Na at 2.39–2.48 Å
O ×2; neighbours 1 P at 1.54 Å, 1 Fe at 1.92 Å, 1 Na at 2.36 Å
O ×2; neighbours 1 P at 1.54 Å, 1 Fe at 1.93 Å, 2 Na at 2.32–2.78 Å
O ×2; neighbours 1 P at 1.53 Å, 2 Zn at 2.12 Å, 1 Na at 2.95 Å
O ×2; neighbours 1 P at 1.54 Å, 1 Fe at 1.98 Å, 1 Zn at 2.30 Å
O ×2; neighbours 1 P at 1.55 Å, 1 Fe at 1.98 Å, 1 Zn at 2.21 Å
O ×2; neighbours 1 P at 1.52 Å, 1 Fe at 1.92 Å
O ×2; neighbours 1 P at 1.55 Å, 2 Fe at 2.02–2.21 Å
O ×2; neighbours 1 P at 1.55 Å, 1 Fe at 2.01 Å, 1 Zn at 2.17 Å
O ×2; neighbours 1 P at 1.55 Å, 1 Fe at 1.99 Å, 1 Zn at 2.20 Å
O ×2; neighbours 1 P at 1.51 Å, 1 Zn at 1.97 Å, 2 Na at 2.28–2.83 Å
O ×2; neighbours 1 P at 1.52 Å, 1 Zn at 2.12 Å, 2 Na at 2.36–2.54 Å
O ×2; neighbours 1 P at 1.52 Å, 1 Zn at 2.09 Å, 2 Na at 2.37–2.50 Å
O ×2; neighbours 1 P at 1.54 Å, 1 Fe at 1.94 Å, 1 Na at 2.44 Å
O ×2; neighbours 1 P at 1.54 Å, 1 Fe at 1.92 Å, 2 Na at 2.32–2.99 Å
O ×2; neighbours 1 P at 1.55 Å, 1 Fe at 2.05 Å, 1 Zn at 2.08 Å
O ×2; neighbours 1 P at 1.54 Å, 1 Zn at 2.11 Å, 1 Fe at 2.15 Å
Volume 141.4 Å³ per formula unit, formation energy -705 kcal/mol

---

NaZnFe2P3O12
Space group P2_12_12_1 (No. 19), 76 atoms in the conventional cell
Cell: a = 5.088 Å, b = 12.118 Å, c = 14.917 Å
Na ×4; neighbours 8 O at 2.35–2.99 Å
Zn ×4; neighbours 5 O at 1.92–2.25 Å
Fe ×4; neighbours 4 O at 1.85–1.88 Å
Fe ×4; neighbours 6 O at 1.88–2.24 Å
P ×4; neighbours 4 O at 1.50–1.55 Å
P ×4; neighbours 4 O at 1.51–1.55 Å
P ×4; neighbours 4 O at 1.51–1.54 Å
O ×4; neighbours 1 P at 1.55 Å, 1 Zn at 2.03 Å, 1 Fe at 2.24 Å, 1 Na at 2.66 Å
O ×4; neighbours 1 P at 1.51 Å, 1 Zn at 1.92 Å
O ×4; neighbours 1 P at 1.54 Å, 1 Fe at 1.95 Å, 1 Na at 2.47 Å
O ×4; neighbours 1 P at 1.54 Å, 1 Fe at 2.01 Å, 1 Zn at 2.25 Å, 1 Na at 2.90 Å
O ×4; neighbours 1 P at 1.54 Å, 1 Fe at 2.02 Å, 1 Na at 2.40 Å
O ×4; neighbours 1 P at 1.54 Å, 1 Fe at 1.86 Å
O ×4; neighbours 1 P at 1.54 Å, 1 Fe at 1.86 Å
O ×4; neighbours 1 P at 1.54 Å, 1 Fe at 1.88 Å, 1 Na at 2.43 Å
O ×4; neighbours 1 P at 1.51 Å, 1 Zn at 2.00 Å, 1 Na at 2.35 Å
O ×4; neighbours 1 P at 1.55 Å, 1 Fe at 1.97 Å, 1 Zn at 2.16 Å, 1 Na at 2.70 Å
O ×4; neighbours 1 P at 1.50 Å, 1 Fe at 1.88 Å
O ×4; neighbours 1 P at 1.52 Å, 1 Fe at 1.85 Å, 1 Na at 2.99 Å
Volume 229.9 Å³ per formula unit, formation energy -1007 kcal/mol


# Crystal structures of Zn2Fe3O8 (±8 kJ/mol)

A) C2/m, 129.5 Å³ per formula unit, relative energy 5.0 kJ/mol; a = 9.718 Å, b = 5.650 Å, c = 4.841 Å, β = 102.9 °
   Zn (0.210, 0.500, 0.608): 5 O at 1.95–2.12 Å
   Fe (0.500, 0.500, 0.500): 6 O at 1.87–1.89 Å
   Fe (0.000, 0.745, 0.000): 6 O at 1.84–1.92 Å
   O (0.894, 0.500, 0.092): 2 Fe at 1.84 Å, 1 Zn at 1.95 Å
   O (0.399, 0.500, 0.123): 3 Fe at 1.87–1.92 Å
   O (0.114, 0.226, 0.369): 2 Fe at 1.88 Å, 2 Zn at 2.03–2.12 Å
B) P6_3mc, 129.9 Å³ per formula unit, relative energy 0.0 kJ/mol; a = 5.700 Å, c = 9.233 Å
   Zn (0.333, 0.667, 0.529): 6 O at 2.04–2.13 Å
   Zn (0.333, 0.667, 0.923): 4 O at 1.91–1.98 Å
   Fe (0.836, 0.164, 0.745): 6 O at 1.84–1.95 Å
   O (0.157, 0.315, 0.644): 2 Fe at 1.84 Å, 1 Zn at 2.04 Å
   O (0.481, 0.963, 0.362): 2 Fe at 1.91 Å, 2 Zn at 1.91–2.13 Å
   O (0.000, 0.000, 0.852): 3 Fe at 1.89 Å
   O (0.667, 0.333, 0.637): 3 Fe at 1.95 Å, 1 Zn at 1.98 Å


# Crystal structures of LiZn2Fe4O8 (±7 meV/atom)

A) Imm2, 155.1 Å³ per formula unit, energy above the lowest 0 meV/atom
   Li: 4 O at 1.86–1.95 Å
   Zn: 5 O at 1.97–2.10 Å
   Fe: 4 to 6 O at 1.87–2.18 Å
   O: 2 to 3 Fe at 1.87–2.18 Å, 0 to 2 Zn at 1.97–2.10 Å, 0 to 1 Li at 1.86–1.95 Å

B) Cm, 158.8 Å³ per formula unit, energy above the lowest 32 meV/atom
   Li: 4 O at 1.82–1.90 Å
   Zn: 5 O at 2.03–2.11 Å
   Fe: 4 to 5 O at 1.88–2.06 Å
   O: 0 to 1 Li at 1.82–1.90 Å, 1 to 3 Fe at 1.88–2.06 Å, 0 to 2 Zn at 2.03–2.11 Å

C) C2/m, 151.6 Å³ per formula unit, energy above the lowest 16 meV/atom
   Li: 6 O at 2.08–2.21 Å
   Zn: 6 O at 1.98–2.19 Å
   Fe: 4 to 6 O at 1.85–2.14 Å
   O: 2 to 3 Fe at 1.85–2.14 Å, 1 to 2 Zn at 1.98–2.19 Å, 0 to 1 Li at 2.08–2.21 Å


# Crystal structures of Mg14FeZn (±2 kcal/mol)

a) Amm2, 337.0 Å³ per formula unit, relative energy 0.1 kcal/mol; a = 9.993 Å, b = 6.279 Å, c = 10.741 Å
   Mg: 8 to 12 Mg at 3.01–3.26 Å, 0 to 2 Fe at 2.90–3.21 Å, 0 to 2 Zn at 2.92–3.20 Å
   Zn: 10 Mg at 2.92–3.20 Å, 2 Fe at 3.14 Å
   Fe: 10 Mg at 2.90–3.21 Å, 2 Zn at 3.14 Å

b) P-6m2, 335.9 Å³ per formula unit, relative energy 0.0 kcal/mol; a = 6.233 Å, c = 9.983 Å
   Mg: 10 to 12 Mg at 3.01–3.22 Å, 0 to 2 Zn at 3.07–3.12 Å, 0 to 2 Fe at 3.01–3.12 Å
   Zn: 12 Mg at 3.07–3.12 Å
   Fe: 12 Mg at 3.01–3.12 Å


# Crystal structures of ZnFe2O5 (±1.2 kcal/mol)

A) P-1, 85.8 Å³ per formula unit, energy above the lowest 8.9 kcal/mol; a = 3.088 Å, b = 4.913 Å, c = 11.335 Å, α = 89.7 °, β = 88.8 °, γ = 86.8 °
   Zn (0.807, 0.100, 0.265): 6 O at 2.00–2.34 Å
   Fe (0.305, 0.605, 0.104): 6 O at 1.80–2.37 Å
   Fe (0.755, 0.433, 0.605): 5 O at 1.72–1.98 Å
   O (0.723, 0.602, 0.750): 2 Fe at 1.84–1.94 Å, 2 Zn at 2.12–2.14 Å
   O (0.718, 0.339, 0.056): 3 Fe at 1.84–2.37 Å
   O (0.779, 0.355, 0.440): 3 Fe at 1.88–1.98 Å, 1 Zn at 2.34 Å
   O (0.326, 0.893, 0.348): 1 Fe at 1.72 Å, 2 Zn at 2.05–2.08 Å
   O (0.175, 0.185, 0.860): 2 Fe at 1.80–2.01 Å, 1 Zn at 2.00 Å
B) Cmc2_1, 87.1 Å³ per formula unit, energy above the lowest 0.0 kcal/mol; a = 3.687 Å, b = 9.627 Å, c = 9.814 Å
   Zn (0.500, 0.305, 0.747): 6 O at 1.96–2.33 Å
   Fe (0.000, 0.135, 0.559): 6 O at 1.73–1.95 Å
   Fe (0.500, 0.361, 0.432): 6 O at 1.90–2.12 Å
   O (0.500, 0.284, 0.242): 2 Fe at 1.95–2.01 Å, 2 Zn at 2.04 Å
   O (0.000, 0.319, 0.057): 3 Fe at 1.90–2.12 Å, 1 Zn at 2.22 Å
   O (0.500, 0.191, 0.957): 3 Fe at 1.93–1.95 Å, 1 Zn at 2.33 Å
   O (0.500, 0.465, 0.616): 2 Fe at 1.73–2.06 Å, 1 Zn at 2.00 Å
   O (0.000, 0.054, 0.391): 2 Fe at 1.82–1.90 Å, 1 Zn at 1.96 Å


# Crystal structures of ZnFeO3 (±3 kJ/mol)

A) P2_1/c, 47.0 Å³ per formula unit, energy above the lowest 16.3 kJ/mol; a = 5.019 Å, b = 5.096 Å, c = 8.892 Å, β = 124.2 °
   Zn (0.750, 0.456, 0.752): 4 O at 2.02–2.08 Å
   Fe (0.500, 0.500, 0.000): 6 O at 1.84–1.90 Å
   Fe (0.000, 0.000, 0.000): 6 O at 1.94–2.01 Å
   O (0.143, 0.936, 0.259): 2 Fe at 1.90–2.01 Å, 2 Zn at 2.02–2.08 Å
   O (0.248, 0.180, 0.559): 2 Fe at 1.86–1.94 Å, 1 Zn at 2.03 Å
   O (0.605, 0.306, 0.434): 2 Fe at 1.84–1.99 Å, 1 Zn at 2.02 Å
B) R3, 49.4 Å³ per formula unit, energy above the lowest 0.0 kJ/mol; a = 5.017 Å, c = 13.597 Å
   Zn (0.333, 0.667, 0.303): 6 O at 2.02–2.20 Å
   Zn (0.333, 0.667, 0.030): 6 O at 1.98–2.25 Å
   Fe (0.667, 0.333, 0.179): 6 O at 1.82–1.91 Å
   Fe (0.000, 0.000, 0.149): 6 O at 1.93–2.07 Å
   O (0.705, 0.665, 0.246): 2 Fe at 1.82–2.07 Å, 2 Zn at 2.02–2.25 Å
   O (0.370, 0.326, 0.089): 2 Fe at 1.91–1.93 Å, 2 Zn at 1.98–2.20 Å
C) C2/c, 52.7 Å³ per formula unit, energy above the lowest 6.5 kJ/mol; a = 9.463 Å, b = 8.705 Å, c = 5.145 Å, β = 96.1 °
   Zn (0.687, 0.099, 0.790): 4 O at 1.91–1.97 Å
   Fe (0.500, 0.412, 0.750): 6 O at 1.94–2.05 Å
   Fe (0.500, 0.765, 0.750): 6 O at 1.77–1.98 Å
   O (0.892, 0.092, 0.883): 1 Zn at 1.95 Å, 3 Fe at 1.98–2.05 Å
   O (0.604, 0.260, 0.571): 2 Fe at 1.84–1.94 Å, 1 Zn at 1.91 Å
   O (0.621, 0.100, 0.140): 1 Fe at 1.77 Å, 2 Zn at 1.97 Å


# Crystal structures of ZnFeP2O7 (±7 kJ/mol)

1) P2_1/c, 120.7 Å³ per formula unit, energy above the lowest 0.0 kJ/mol; a = 6.986 Å, b = 8.391 Å, c = 8.955 Å, β = 113.1 °
   Zn: 5 O at 1.95–2.10 Å
   Fe: 6 O at 2.07–2.16 Å
   P: 4 O at 1.49–1.60 Å
   O: 1 to 2 P at 1.49–1.60 Å, 0 to 1 Zn at 1.95–2.10 Å, 0 to 2 Fe at 2.07–2.16 Å
2) P-1, 120.1 Å³ per formula unit, energy above the lowest 5.8 kJ/mol; a = 5.510 Å, b = 6.312 Å, c = 7.320 Å, α = 82.1 °, β = 86.4 °, γ = 72.3 °
   Zn: 6 O at 2.00–2.22 Å
   Fe: 5 O at 1.97–2.17 Å
   P: 4 O at 1.50–1.59 Å
   O: 1 to 2 P at 1.50–1.59 Å, 0 to 1 Fe at 1.97–2.17 Å, 0 to 2 Zn at 2.00–2.22 Å
3) P-1, 124.2 Å³ per formula unit, energy above the lowest 24.5 kJ/mol; a = 6.125 Å, b = 6.639 Å, c = 6.949 Å, α = 77.9 °, β = 64.6 °, γ = 79.6 °
   Zn: 5 O at 1.98–2.12 Å
   Fe: 5 O at 1.94–2.22 Å
   P: 4 O at 1.50–1.62 Å
   O: 1 to 2 P at 1.50–1.62 Å, 0 to 2 Zn at 1.98–2.12 Å, 0 to 2 Fe at 1.94–2.22 Å


# Relaxed crystal structure (±0.7 kcal/mol per atom)

### MgZn2Fe4O8
Space group P1 (No. 1), 15 atoms in the conventional cell
Cell: a = 5.890 Å, b = 5.891 Å, c = 6.151 Å, α = 90.91 °, β = 116.59 °, γ = 119.75 °
Mg ×1 at 0.2527 0.1345 0.3740
Zn ×1 at 0.9588 0.9746 0.9165
Zn ×1 at 0.2535 0.6292 0.3742
Fe ×1 at 0.5258 0.2377 0.8406
Fe ×1 at 0.7578 0.1332 0.3825
Fe ×1 at 0.2485 0.6205 0.8753
Fe ×1 at 0.7473 0.6263 0.3716
O ×1 at 0.2246 0.3622 0.6160
O ×1 at 0.7999 0.4005 0.1910
O ×1 at 0.2170 0.8691 0.6010
O ×1 at 0.7231 0.3653 0.5995
O ×1 at 0.7764 0.8891 0.1487
O ×1 at 0.2785 0.3812 0.1410
O ×1 at 0.7087 0.8594 0.5638
O ×1 at 0.2775 0.8921 0.1291
Volume 157.7 Å³ per formula unit, formation energy -592 kcal/mol


# Crystal structures of MgZn2Fe2Si2O10 (±3 kcal/mol)

1) P1, 204.4 Å³ per formula unit, relative energy 9.9 kcal/mol; a = 5.632 Å, b = 5.674 Å, c = 7.074 Å, α = 71.7 °, β = 72.6 °, γ = 87.7 °
   Mg: 6 O at 1.95–2.27 Å
   Zn: 4 O at 1.91–2.09 Å
   Fe: 5 O at 1.85–2.16 Å
   Si: 4 O at 1.61–1.66 Å
   O: 0 to 1 Si at 1.61–1.66 Å, 0 to 2 Fe at 1.85–2.16 Å, 0 to 1 Mg at 1.95–2.27 Å, 0 to 1 Zn at 1.91–2.09 Å

2) P-1, 184.0 Å³ per formula unit, relative energy 0.0 kcal/mol; a = 5.318 Å, b = 5.361 Å, c = 7.171 Å, α = 106.4 °, β = 107.0 °, γ = 95.6 °
   Mg: 6 O at 2.02–2.10 Å
   Zn: 5 O at 1.94–2.20 Å
   Fe: 6 O at 1.96–2.13 Å
   Si: 4 O at 1.61–1.64 Å
   O: 0 to 1 Si at 1.61–1.64 Å, 1 to 2 Fe at 1.96–2.13 Å, 0 to 1 Mg at 2.02–2.10 Å, 0 to 2 Zn at 1.94–2.20 Å


# Crystal structures of ZnFeS2O16

A) P1, 273.8 Å³ per formula unit, relative energy 80.7 kcal/mol
   Zn: 4 to 6 O at 1.89–2.31 Å
   Fe: 6 O at 1.69–2.27 Å
   S: 4 O at 1.41–1.61 Å
   O: 0 to 1 S at 1.41–1.61 Å, 0 to 2 Fe at 1.69–2.27 Å, 0 to 1 Zn at 1.89–2.31 Å, 0 to 2 O at 1.23–1.44 Å
B) Pc, 272.6 Å³ per formula unit, relative energy 0.0 kcal/mol
   Zn: 4 O at 1.92–2.13 Å
   Fe: 6 O at 1.71–2.11 Å
   S: 4 O at 1.42–1.52 Å
   O: 0 to 1 S at 1.42–1.52 Å, 0 to 2 Fe at 1.71–2.11 Å, 0 to 1 Zn at 1.92–2.13 Å, 0 to 2 O at 1.20–1.32 Å